## Relaxed crystal structures (computed, ±0.7 kcal/mol per atom)

Cs3Ru2Cl9
Space group P6_3/mmc (No. 194), 28 atoms in the conventional cell
Cell: a = 7.141 Å, c = 17.338 Å
Cs ×2 at 0.0000 0.0000 0.7500; neighbours 12 Cl at 3.48–3.57 Å
Cs ×4 at 0.6667 0.3333 0.5739; neighbours 12 Cl at 3.50–3.73 Å
Ru ×4 at 0.6667 0.3333 0.3265; neighbours 6 Cl at 2.34–2.38 Å, 1 Ru at 2.65 Å
Cl ×6 at 0.0131 0.5065 0.7500; neighbours 2 Ru at 2.38 Å, 4 Cs at 3.57–3.73 Å
Cl ×12 at 0.6416 0.8208 0.5954; neighbours 1 Ru at 2.34 Å, 4 Cs at 3.48–3.59 Å
Volume 382.9 Å³ per formula unit, formation energy -475 kcal/mol
Same arrangement of atoms: Cs3Mo2Cl9, Rb3Os2Br9, Cs3Nb2I9, Cs3W2Cl9

Cs3Sb2Cl9
Space group P-3m1 (No. 164), 14 atoms in the conventional cell
Cell: a = 7.475 Å, c = 9.179 Å
Cs ×2 at 0.6667 0.3333 0.1719; neighbours 12 Cl at 3.68–3.74 Å
Cs ×1 at 0.0000 0.0000 0.5000; neighbours 12 Cl at 3.74–3.84 Å
Sb ×2 at 0.6667 0.3333 0.6921; neighbours 6 Cl at 2.49–2.79 Å
Cl ×6 at 0.8273 0.1727 0.8407; neighbours 1 Sb at 2.49 Å, 4 Cs at 3.68–3.84 Å
Cl ×3 at 0.5000 0.0000 0.5000; neighbours 2 Sb at 2.79 Å, 4 Cs at 3.70–3.74 Å
Volume 444.2 Å³ per formula unit, formation energy -527 kcal/mol
Same arrangement of atoms: Cs3Bi2Cl9, Cs3Sb2Br9, Cs3Tl2Br9, Cs3Fe2Cl9

CsSbCl6
Space group C2/c (No. 15), 32 atoms in the conventional cell
Cell: a = 12.099 Å, b = 6.306 Å, c = 12.221 Å, β = 102.12 °
Cs ×4 at 0.0000 0.1149 0.7500; neighbours 12 Cl at 3.57–3.66 Å
Sb ×4 at 0.2500 0.2500 0.5000; neighbours 6 Cl at 2.36 Å
Cl ×8 at 0.9230 0.6156 0.6062; neighbours 1 Sb at 2.38 Å, 2 Cs at 3.63 Å
Cl ×8 at 0.7856 0.4190 0.8375; neighbours 1 Sb at 2.37 Å, 2 Cs at 3.57–3.61 Å
Cl ×8 at 0.8468 0.9438 0.9596; neighbours 1 Sb at 2.36 Å, 2 Cs at 3.63–3.66 Å
Volume 227.9 Å³ per formula unit, formation energy -242 kcal/mol

Cs2TlSbCl6
Space group Fm-3m (No. 225), 40 atoms in the conventional cell
Cell: a = 11.150 Å
Cs ×8 at 0.2500 0.7500 0.2500; neighbours 12 Cl at 3.95 Å
Tl ×4 at 0.5000 0.0000 0.0000; neighbours 6 Cl at 2.96 Å
Sb ×4 at 0.0000 0.0000 0.0000; neighbours 6 Cl at 2.62 Å
Cl ×24 at 0.2347 0.5000 0.5000; neighbours 1 Sb at 2.62 Å, 1 Tl at 2.96 Å, 4 Cs at 3.95 Å
Volume 346.6 Å³ per formula unit, formation energy -357 kcal/mol
Same arrangement of atoms: Cs2LiTbCl6, Sr2CoZrO6, Na2CuInBr6, Sr2ScReO6

Cs4TlSbCl12
Space group P4/mmm (No. 123), 18 atoms in the conventional cell
Cell: a = 7.276 Å, c = 10.207 Å
Cs ×4 at 0.5000 0.0000 0.7712; neighbours 12 Cl at 3.47–3.78 Å
Tl ×1 at 0.0000 0.0000 0.0000; neighbours 6 Cl at 2.56–2.60 Å
Sb ×1 at 0.5000 0.5000 0.5000; neighbours 6 Cl at 2.37 Å
Cl ×2 at 0.0000 0.0000 0.7457; neighbours 1 Tl at 2.60 Å, 4 Cs at 3.65 Å
Cl ×2 at 0.5000 0.5000 0.2680; neighbours 1 Sb at 2.37 Å, 4 Cs at 3.66 Å
Cl ×4 at 0.7306 0.7306 0.5000; neighbours 1 Sb at 2.37 Å, 4 Cs at 3.78 Å
Cl ×4 at 0.2492 0.2492 0.0000; neighbours 1 Tl at 2.56 Å, 4 Cs at 3.47 Å
Volume 540.3 Å³ per formula unit, formation energy -664 kcal/mol
Same arrangement of atoms: Rb4TlSbCl12, Cs4BiSbCl12, Cs4InSbCl12

Cs4TlSbCl12
Space group I4_1/amd (No. 141), 72 atoms in the conventional cell, origin choice 2
Cell: a = 10.283 Å, c = 20.458 Å
Cs ×16 at 0.7738 0.0000 0.0000; neighbours 12 Cl at 3.47–3.82 Å
Tl ×4 at 0.5000 0.7500 0.3750; neighbours 6 Cl at 2.57 Å
Sb ×4 at 0.5000 0.2500 0.1250; neighbours 6 Cl at 2.37 Å
Cl ×16 at 0.0000 0.0007 0.1292; neighbours 1 Tl at 2.58 Å, 4 Cs at 3.52–3.57 Å
Cl ×16 at 0.5000 0.9806 0.8763; neighbours 1 Sb at 2.37 Å, 4 Cs at 3.67–3.79 Å
Cl ×8 at 0.0000 0.7500 0.9996; neighbours 1 Tl at 2.57 Å, 4 Cs at 3.47 Å
Cl ×8 at 0.5000 0.2500 0.0092; neighbours 1 Sb at 2.37 Å, 4 Cs at 3.82 Å
Volume 540.8 Å³ per formula unit, formation energy -665 kcal/mol
Same arrangement of atoms: Cs4BiSbCl12